Relaxed crystal structures (calculated, from a machine-learned potential, ±1.2 kcal/mol per atom)

CoH16C4N7O7
Space group P2_1/c (No. 14), 140 atoms in the conventional cell
Cell: a = 8.908 Å, b = 9.634 Å, c = 13.618 Å, β = 106.14 °
Co ×4 at 0.7473 0.2387 0.3693; neighbours 6 N at 1.92–1.95 Å
H ×4 at 0.6650 0.4104 0.4754; neighbours 1 N at 1.02 Å
H ×4 at 0.6068 0.4645 0.3574; neighbours 1 N at 1.02 Å
H ×4 at 0.3934 0.3787 0.4373; neighbours 1 C at 1.09 Å
H ×4 at 0.3906 0.3220 0.3124; neighbours 1 C at 1.09 Å
H ×4 at 0.5361 0.1684 0.5124; neighbours 1 C at 1.09 Å
H ×4 at 0.3703 0.1144 0.4139; neighbours 1 C at 1.09 Å
H ×4 at 0.6346 0.0168 0.4134; neighbours 1 N at 1.02 Å
H ×4 at 0.5242 0.0780 0.3058; neighbours 1 N at 1.02 Å
H ×4 at 0.9671 0.4002 0.4349; neighbours 1 N at 1.02 Å
H ×4 at 0.8512 0.4635 0.3285; neighbours 1 N at 1.02 Å
H ×4 at 0.1205 0.3712 0.3245; neighbours 1 C at 1.09 Å
H ×4 at 0.9541 0.3199 0.2255; neighbours 1 C at 1.09 Å
H ×4 at 0.1063 0.1621 0.4224; neighbours 1 C at 1.09 Å
H ×4 at 0.1016 0.1086 0.2972; neighbours 1 C at 1.09 Å
H ×4 at 0.8990 0.0155 0.3807; neighbours 1 N at 1.02 Å
H ×4 at 0.8320 0.0696 0.2626; neighbours 1 N at 1.02 Å
C ×4 at 0.4559 0.3195 0.3930; neighbours 2 H at 1.09 Å, 1 N at 1.48 Å, 1 C at 1.51 Å
C ×4 at 0.4803 0.1712 0.4304; neighbours 2 H at 1.09 Å, 1 N at 1.48 Å, 1 C at 1.51 Å
C ×4 at 0.0105 0.3142 0.3073; neighbours 2 H at 1.09 Å, 1 N at 1.48 Å, 1 C at 1.51 Å
C ×4 at 0.0388 0.1654 0.3425; neighbours 2 H at 1.09 Å, 1 N at 1.48 Å, 1 C at 1.51 Å
N ×4 at 0.6480 0.2596 0.2245; neighbours 2 O at 1.23 Å, 1 Co at 1.93 Å
N ×4 at 0.8471 0.2141 0.5128; neighbours 2 O at 1.23 Å, 1 Co at 1.92 Å
N ×4 at 0.6125 0.3789 0.4025; neighbours 2 H at 1.02 Å, 1 C at 1.48 Å, 1 Co at 1.94 Å
N ×4 at 0.5871 0.1059 0.3776; neighbours 2 H at 1.02 Å, 1 C at 1.48 Å, 1 Co at 1.94 Å
N ×4 at 0.9048 0.3750 0.3623; neighbours 2 H at 1.02 Å, 1 C at 1.48 Å, 1 Co at 1.94 Å
N ×4 at 0.8849 0.1013 0.3353; neighbours 2 H at 1.02 Å, 1 C at 1.48 Å, 1 Co at 1.95 Å
N ×4 at 0.2448 0.2036 0.1149; neighbours 3 O at 1.24–1.26 Å
O ×4 at 0.6246 0.3764 0.1866; neighbours 1 N at 1.23 Å
O ×4 at 0.6105 0.1547 0.1699; neighbours 1 N at 1.24 Å
O ×4 at 0.8729 0.0954 0.5475; neighbours 1 N at 1.23 Å
O ×4 at 0.8842 0.3165 0.5695; neighbours 1 N at 1.24 Å
O ×4 at 0.2486 0.3327 0.1190; neighbours 1 N at 1.24 Å
O ×4 at 0.2048 0.1417 0.0310; neighbours 1 N at 1.25 Å
O ×4 at 0.2819 0.1335 0.1963; neighbours 1 N at 1.26 Å
Volume 280.6 Å³ per formula unit, formation energy -266 kcal/mol

CoH8C3N2O6
Space group P2_12_12_1 (No. 19), 80 atoms in the conventional cell
Cell: a = 7.290 Å, b = 7.911 Å, c = 13.776 Å
Co ×4 at 0.7398 0.7814 0.8358; neighbours 6 O at 2.06–2.12 Å
H ×4 at 0.0218 0.0770 0.8057; neighbours 1 C at 1.10 Å
H ×4 at 0.5077 0.4882 0.7831; neighbours 1 C at 1.10 Å
H ×4 at 0.0057 0.6714 0.9892; neighbours 1 C at 1.10 Å
H ×4 at 0.7256 0.9388 0.5214; neighbours 1 N at 1.04 Å
H ×4 at 0.9096 0.8116 0.5385; neighbours 1 N at 1.04 Å
H ×4 at 0.7140 0.7795 0.6024; neighbours 1 N at 1.03 Å
H ×4 at 0.7443 0.5974 0.4631; neighbours 1 N at 1.02 Å
H ×4 at 0.7325 0.7680 0.3975; neighbours 1 N at 1.02 Å
C ×4 at 0.0005 0.0181 0.7342; neighbours 1 H at 1.10 Å, 2 O at 1.25 Å
C ×4 at 0.5091 0.5575 0.7143; neighbours 1 H at 1.10 Å, 2 O at 1.25 Å
C ×4 at 0.9897 0.8062 0.0053; neighbours 1 H at 1.10 Å, 2 O at 1.25 Å
N ×4 at 0.7677 0.8165 0.5363; neighbours 3 H at 1.03 Å, 1 N at 1.44 Å
N ×4 at 0.6872 0.7150 0.4605; neighbours 2 H at 1.02 Å, 1 N at 1.44 Å
O ×4 at 0.8899 0.8972 0.7281; neighbours 1 C at 1.25 Å, 1 Co at 2.06 Å
O ×4 at 0.0881 0.0751 0.6632; neighbours 1 C at 1.25 Å, 1 Co at 2.06 Å
O ×4 at 0.5986 0.6939 0.7114; neighbours 1 C at 1.26 Å, 1 Co at 2.12 Å
O ×4 at 0.4217 0.4978 0.6438; neighbours 1 C at 1.25 Å, 1 Co at 2.10 Å
O ×4 at 0.8778 0.8893 0.9543; neighbours 1 C at 1.26 Å, 1 Co at 2.10 Å
O ×4 at 0.0822 0.8700 0.0726; neighbours 1 C at 1.25 Å, 1 Co at 2.09 Å
Volume 198.6 Å³ per formula unit, formation energy -357 kcal/mol

CoH9C3N7O2
Space group P2_1/c (No. 14), 88 atoms in the conventional cell
Cell: a = 9.675 Å, b = 13.829 Å, c = 6.339 Å, β = 95.42 °
Co ×4 at 0.2482 0.2514 0.9685; neighbours 2 O at 2.09 Å, 4 N at 2.13 Å
H ×4 at 0.2277 0.0164 0.8402; neighbours 1 N at 1.04 Å
H ×4 at 0.1958 0.9902 0.5868; neighbours 1 N at 1.03 Å
H ×4 at 0.2668 0.9831 0.2181; neighbours 1 C at 1.10 Å
H ×4 at 0.1841 0.8548 0.9455; neighbours 1 C at 1.09 Å
H ×4 at 0.0404 0.9001 0.7765; neighbours 1 C at 1.08 Å
H ×4 at 0.1616 0.8196 0.6746; neighbours 1 C at 1.09 Å
H ×4 at 0.3908 0.8836 0.5983; neighbours 1 C at 1.09 Å
H ×4 at 0.4371 0.0028 0.6862; neighbours 1 C at 1.09 Å
H ×4 at 0.4222 0.9081 0.8745; neighbours 1 C at 1.09 Å
C ×4 at 0.2547 0.0619 0.2186; neighbours 1 H at 1.10 Å, 2 O at 1.25 Å
C ×4 at 0.1483 0.8778 0.7858; neighbours 3 H at 1.08 Å, 1 N at 1.48 Å
C ×4 at 0.3820 0.9372 0.7216; neighbours 3 H at 1.09 Å, 1 N at 1.48 Å
N ×4 at 0.3934 0.2321 0.7393; neighbours 1 N at 1.20 Å, 2 Co at 2.13 Å
N ×4 at 0.5093 0.2010 0.7564; neighbours 2 N at 1.16–1.20 Å
N ×4 at 0.6222 0.1722 0.7728; neighbours 1 N at 1.16 Å
N ×4 at 0.1037 0.2251 0.6979; neighbours 1 N at 1.20 Å, 2 Co at 2.13 Å
N ×4 at 0.0319 0.1541 0.6922; neighbours 2 N at 1.15–1.20 Å
N ×4 at 0.9622 0.0863 0.6867; neighbours 1 N at 1.15 Å
N ×4 at 0.2336 0.9614 0.7299; neighbours 2 H at 1.03 Å, 2 C at 1.48 Å
O ×4 at 0.2483 0.1031 0.0401; neighbours 1 C at 1.26 Å, 1 Co at 2.10 Å
O ×4 at 0.2487 0.1012 0.3958; neighbours 1 C at 1.25 Å, 1 Co at 2.09 Å
Volume 211.1 Å³ per formula unit, formation energy -59 kcal/mol

Co2H22CN8O12
Space group P-1 (No. 2), 90 atoms in the conventional cell
Cell: a = 7.639 Å, b = 9.584 Å, c = 10.789 Å, α = 105.42 °, β = 109.27 °, γ = 92.05 °
Co ×2 at 0.2381 0.8534 0.1363; neighbours 3 O at 1.90–1.92 Å, 3 N at 1.93–1.95 Å
Co ×2 at 0.1799 0.7816 0.3579; neighbours 3 O at 1.91–1.92 Å, 3 N at 1.92 Å
H ×2 at 0.0023 0.6627 0.1142; neighbours 1 O at 0.98 Å
H ×2 at 0.3103 0.0127 0.3638; neighbours 1 O at 0.98 Å
H ×2 at 0.4852 0.6884 0.1846; neighbours 1 N at 1.02 Å
H ×2 at 0.4263 0.6867 0.0251; neighbours 1 N at 1.02 Å
H ×2 at 0.5690 0.8258 0.1471; neighbours 1 N at 1.03 Å
H ×2 at 0.1828 0.7541 0.8796; neighbours 1 N at 1.02 Å
H ×2 at 0.9993 0.7043 0.9159; neighbours 1 N at 1.02 Å
H ×2 at 0.0437 0.8718 0.9136; neighbours 1 N at 1.02 Å
H ×2 at 0.4948 0.0330 0.1495; neighbours 1 N at 1.02 Å
H ×2 at 0.3058 0.0315 0.0196; neighbours 1 N at 1.03 Å
H ×2 at 0.3246 0.1176 0.1793; neighbours 1 N at 1.02 Å
H ×2 at 0.3704 0.5775 0.3347; neighbours 1 N at 1.02 Å
H ×2 at 0.5085 0.7288 0.4372; neighbours 1 N at 1.02 Å
H ×2 at 0.3837 0.6359 0.4938; neighbours 1 N at 1.02 Å
H ×2 at 0.8791 0.6345 0.2990; neighbours 1 N at 1.02 Å
H ×2 at 0.0414 0.5330 0.3505; neighbours 1 N at 1.02 Å
H ×2 at 0.9919 0.6612 0.4624; neighbours 1 N at 1.02 Å
H ×2 at 0.1447 0.9615 0.5613; neighbours 1 N at 1.02 Å
H ×2 at 0.2554 0.8344 0.6156; neighbours 1 N at 1.02 Å
H ×2 at 0.3657 0.9609 0.5810; neighbours 1 N at 1.02 Å
H ×2 at 0.6689 0.5856 0.9332; neighbours 1 O at 0.97 Å
H ×2 at 0.8150 0.4829 0.9143; neighbours 1 O at 0.98 Å
C ×2 at 0.9157 0.9334 0.2048; neighbours 3 O at 1.26–1.30 Å
N ×2 at 0.4513 0.7535 0.1219; neighbours 3 H at 1.02 Å, 1 Co at 1.95 Å
N ×2 at 0.1051 0.7858 0.9403; neighbours 3 H at 1.02 Å, 1 Co at 1.93 Å
N ×2 at 0.3528 0.0261 0.1190; neighbours 3 H at 1.02 Å, 1 Co at 1.93 Å
N ×2 at 0.3811 0.6699 0.4112; neighbours 3 H at 1.02 Å, 1 Co at 1.92 Å
N ×2 at 0.0077 0.6368 0.3688; neighbours 3 H at 1.02 Å, 1 Co at 1.93 Å
N ×2 at 0.2419 0.8942 0.5482; neighbours 3 H at 1.02 Å, 1 Co at 1.94 Å
N ×2 at 0.3667 0.5954 0.7351; neighbours 3 O at 1.24–1.27 Å
N ×2 at 0.8155 0.7320 0.6260; neighbours 3 O at 1.25 Å
O ×2 at 0.1357 0.6861 0.1686; neighbours 1 H at 0.98 Å, 2 Co at 1.91 Å
O ×2 at 0.3476 0.9171 0.3326; neighbours 1 H at 0.98 Å, 2 Co at 1.91 Å
O ×2 at 0.0281 0.9527 0.1410; neighbours 1 C at 1.30 Å, 1 Co at 1.90 Å
O ×2 at 0.9670 0.8806 0.3078; neighbours 1 C at 1.29 Å, 1 Co at 1.91 Å
O ×2 at 0.7540 0.9694 0.1653; neighbours 1 C at 1.26 Å
O ×2 at 0.3626 0.7289 0.7756; neighbours 1 N at 1.24 Å
O ×2 at 0.4108 0.5243 0.8227; neighbours 1 N at 1.27 Å
O ×2 at 0.3268 0.5301 0.6115; neighbours 1 N at 1.24 Å
O ×2 at 0.9609 0.6738 0.6344; neighbours 1 N at 1.25 Å
O ×2 at 0.7743 0.8192 0.5550; neighbours 1 N at 1.26 Å
O ×2 at 0.7120 0.7039 0.6872; neighbours 1 N at 1.25 Å
O ×2 at 0.8020 0.5805 0.9657; neighbours 2 H at 0.97 Å
Volume 356.1 Å³ per formula unit, formation energy -704 kcal/mol

CoH12CN5O6
Space group P2_1/c (No. 14), 100 atoms in the conventional cell
Cell: a = 7.587 Å, b = 6.752 Å, c = 17.638 Å, β = 97.46 °
Co ×4 at 0.2370 0.6260 0.9128; neighbours 2 O at 1.91–1.92 Å, 4 N at 1.94 Å
H ×4 at 0.1262 0.4684 0.7891; neighbours 1 N at 1.02 Å
H ×4 at 0.2605 0.6512 0.7710; neighbours 1 N at 1.02 Å
H ×4 at 0.3455 0.4433 0.8060; neighbours 1 N at 1.02 Å
H ×4 at 0.0495 0.9274 0.9203; neighbours 1 N at 1.02 Å
H ×4 at 0.0778 0.8869 0.8313; neighbours 1 N at 1.02 Å
H ×4 at 0.9315 0.7515 0.8708; neighbours 1 N at 1.02 Å
H ×4 at 0.3804 0.9554 0.9253; neighbours 1 N at 1.02 Å
H ×4 at 0.5365 0.7841 0.9361; neighbours 1 N at 1.02 Å
H ×4 at 0.4446 0.8449 0.8496; neighbours 1 N at 1.02 Å
H ×4 at 0.2410 0.8551 0.0246; neighbours 1 N at 1.02 Å
H ×4 at 0.1358 0.6496 0.0420; neighbours 1 N at 1.02 Å
H ×4 at 0.3576 0.6528 0.0486; neighbours 1 N at 1.02 Å
C ×4 at 0.2242 0.2994 0.9526; neighbours 3 O at 1.24–1.31 Å
N ×4 at 0.2420 0.5388 0.8077; neighbours 3 H at 1.02 Å, 1 Co at 1.95 Å
N ×4 at 0.0528 0.8189 0.8804; neighbours 3 H at 1.02 Å, 1 Co at 1.94 Å
N ×4 at 0.4202 0.8240 0.9044; neighbours 3 H at 1.02 Å, 1 Co at 1.95 Å
N ×4 at 0.2426 0.7052 0.0191; neighbours 3 H at 1.02 Å, 1 Co at 1.94 Å
N ×4 at 0.2845 0.0107 0.7094; neighbours 3 O at 1.24–1.26 Å
O ×4 at 0.0859 0.4078 0.9279; neighbours 1 C at 1.31 Å, 1 Co at 1.91 Å
O ×4 at 0.3719 0.3938 0.9469; neighbours 1 C at 1.30 Å, 1 Co at 1.92 Å
O ×4 at 0.2166 0.1295 0.9791; neighbours 1 C at 1.24 Å
O ×4 at 0.1606 0.0426 0.7487; neighbours 1 N at 1.26 Å
O ×4 at 0.3945 0.8744 0.7284; neighbours 1 N at 1.26 Å
O ×4 at 0.2985 0.1136 0.6521; neighbours 1 N at 1.24 Å
Volume 224.0 Å³ per formula unit, formation energy -365 kcal/mol

CoH22C3N6O8
Space group Pnnm (No. 58), 160 atoms in the conventional cell
Cell: a = 9.623 Å, b = 10.171 Å, c = 12.917 Å
Co ×2 at 0.0000 0.5000 0.5000; neighbours 6 N at 1.95 Å
Co ×2 at 0.5000 0.0000 0.5000; neighbours 6 N at 1.96 Å
H ×8 at 0.1453 0.5176 0.3379; neighbours 1 N at 1.02 Å
H ×8 at 0.1004 0.3613 0.3557; neighbours 1 N at 1.02 Å
H ×8 at 0.2277 0.4266 0.4224; neighbours 1 N at 1.02 Å
H ×8 at 0.0599 0.7274 0.4368; neighbours 1 N at 1.02 Å
H ×4 at 0.1926 0.6628 0.5000; neighbours 1 N at 1.02 Å
H ×8 at 0.5256 0.8619 0.3398; neighbours 1 N at 1.02 Å
H ×8 at 0.4215 0.7864 0.4214; neighbours 1 N at 1.02 Å
H ×8 at 0.3603 0.9069 0.3517; neighbours 1 N at 1.02 Å
H ×8 at 0.2562 0.0559 0.4368; neighbours 1 N at 1.02 Å
H ×4 at 0.3268 0.1803 0.5000; neighbours 1 N at 1.02 Å
H ×8 at 0.2745 0.6491 0.2215; neighbours 1 O at 0.98 Å
H ×8 at 0.1755 0.7488 0.2763; neighbours 1 O at 0.98 Å
C ×4 at 0.4985 0.5766 0.5000; neighbours 2 O at 1.25 Å, 1 C at 1.56 Å
C ×8 at 0.0282 0.9281 0.3306; neighbours 2 O at 1.25 Å, 1 C at 1.56 Å
N ×8 at 0.1313 0.4452 0.3921; neighbours 3 H at 1.02 Å, 1 Co at 1.96 Å
N ×4 at 0.0871 0.6732 0.5000; neighbours 3 H at 1.02 Å, 1 Co at 1.95 Å
N ×8 at 0.4460 0.8765 0.3911; neighbours 3 H at 1.02 Å, 1 Co at 1.96 Å
N ×4 at 0.3144 0.0803 0.5000; neighbours 3 H at 1.02 Å, 1 Co at 1.96 Å
O ×4 at 0.3812 0.6302 0.5000; neighbours 1 C at 1.25 Å
O ×4 at 0.6128 0.6359 0.5000; neighbours 1 C at 1.25 Å
O ×8 at 0.1574 0.9134 0.3288; neighbours 1 C at 1.25 Å
O ×8 at 0.9404 0.8369 0.3345; neighbours 1 C at 1.26 Å
O ×8 at 0.1802 0.6595 0.2486; neighbours 2 H at 0.98 Å
Volume 316.1 Å³ per formula unit, formation energy -682 kcal/mol

CoH18C2N16O16
Space group P2_1/c (No. 14), 106 atoms in the conventional cell
Cell: a = 12.124 Å, b = 6.406 Å, c = 13.020 Å, β = 110.45 °
Co ×2 at 0.5000 0.5000 0.5000; neighbours 2 O at 2.10 Å, 4 N at 2.12–2.14 Å
H ×4 at 0.3378 0.5000 0.5952; neighbours 1 N at 1.02 Å
H ×4 at 0.1564 0.6743 0.1975; neighbours 1 N at 1.01 Å
H ×4 at 0.3383 0.2688 0.5393; neighbours 1 N at 1.02 Å
H ×4 at 0.5760 0.1286 0.4670; neighbours 1 O at 0.98 Å
H ×4 at 0.4880 0.2054 0.3552; neighbours 1 O at 0.97 Å
H ×4 at 0.1628 0.4324 0.4398; neighbours 1 N at 1.02 Å
H ×4 at 0.0749 0.6024 0.2786; neighbours 1 N at 1.01 Å
H ×4 at 0.2137 0.9420 0.4693; neighbours 1 O at 0.97 Å
H ×4 at 0.2756 0.0422 0.3954; neighbours 1 O at 0.97 Å
C ×4 at 0.2513 0.5648 0.3481; neighbours 3 N at 1.32–1.36 Å
N ×4 at 0.3427 0.4258 0.5278; neighbours 2 H at 1.02 Å, 1 N at 1.40 Å, 1 Co at 2.12 Å
N ×4 at 0.2422 0.4799 0.4383; neighbours 1 H at 1.02 Å, 1 C at 1.33 Å, 1 N at 1.40 Å
N ×4 at 0.1533 0.6107 0.2671; neighbours 2 H at 1.01 Å, 1 C at 1.32 Å
N ×4 at 0.3641 0.5953 0.3521; neighbours 1 N at 1.34 Å, 1 C at 1.36 Å, 1 Co at 2.14 Å
N ×4 at 0.3837 0.6848 0.2669; neighbours 2 O at 1.24 Å, 1 N at 1.34 Å
N ×4 at 0.1386 0.1970 0.0958; neighbours 2 N at 1.35–1.37 Å
N ×4 at 0.1620 0.1555 0.2032; neighbours 2 O at 1.23 Å, 1 N at 1.35 Å
N ×4 at 0.0230 0.2401 0.0368; neighbours 2 O at 1.23 Å, 1 N at 1.37 Å
O ×4 at 0.4885 0.7201 0.2812; neighbours 1 N at 1.24 Å
O ×4 at 0.3042 0.7273 0.1796; neighbours 1 N at 1.24 Å
O ×4 at 0.5010 0.2021 0.4331; neighbours 2 H at 0.97 Å, 1 Co at 2.10 Å
O ×4 at 0.9987 0.2089 0.9374; neighbours 1 N at 1.24 Å
O ×4 at 0.9538 0.3154 0.0763; neighbours 1 N at 1.23 Å
O ×4 at 0.0882 0.1145 0.2453; neighbours 1 N at 1.23 Å
O ×4 at 0.2692 0.1489 0.2569; neighbours 1 N at 1.24 Å
O ×4 at 0.2887 0.9935 0.4695; neighbours 2 H at 0.97 Å
Volume 473.8 Å³ per formula unit, formation energy -372 kcal/mol

CoH4C4N2O6
Space group Cc (No. 9), 68 atoms in the conventional cell
Cell: a = 11.146 Å, b = 6.983 Å, c = 8.683 Å, β = 93.96 °
Co ×4 at 0.2507 0.2515 0.4807; neighbours 6 O at 1.85–2.05 Å
H ×4 at 0.9813 0.1441 0.4523; neighbours 1 C at 1.09 Å
H ×4 at 0.0062 0.1727 0.0403; neighbours 1 C at 1.09 Å
H ×4 at 0.8190 0.5502 0.7656; neighbours 1 C at 1.09 Å
H ×4 at 0.1690 0.4993 0.7359; neighbours 1 C at 1.09 Å
C ×4 at 0.9999 0.2695 0.5247; neighbours 1 H at 1.09 Å, 1 N at 1.25 Å, 1 O at 1.40 Å
C ×4 at 0.9942 0.3218 0.0070; neighbours 1 H at 1.09 Å, 1 O at 1.28 Å, 1 N at 1.30 Å
C ×4 at 0.7332 0.4916 0.7213; neighbours 1 H at 1.09 Å, 2 O at 1.26 Å
C ×4 at 0.2650 0.4747 0.7547; neighbours 1 H at 1.09 Å, 2 O at 1.26 Å
N ×4 at 0.9508 0.3006 0.6469; neighbours 1 C at 1.25 Å
N ×4 at 0.0967 0.4108 0.0123; neighbours 1 C at 1.30 Å, 1 O at 1.48 Å
O ×4 at 0.6835 0.5523 0.5954; neighbours 1 C at 1.26 Å, 1 Co at 1.90 Å
O ×4 at 0.3222 0.5525 0.8681; neighbours 1 C at 1.26 Å, 1 Co at 1.89 Å
O ×4 at 0.0866 0.3861 0.4636; neighbours 1 C at 1.40 Å, 1 N at 1.48 Å, 1 Co at 2.05 Å
O ×4 at 0.8894 0.3925 0.9731; neighbours 1 C at 1.28 Å, 1 Co at 1.85 Å
O ×4 at 0.6832 0.3637 0.7963; neighbours 1 C at 1.26 Å, 1 Co at 1.90 Å
O ×4 at 0.3189 0.3700 0.6632; neighbours 1 C at 1.26 Å, 1 Co at 1.90 Å
Volume 168.6 Å³ per formula unit, formation energy -173 kcal/mol